## Relaxed crystal structures (calculated, from a machine-learned potential, ±0.7 kcal/mol per atom)

### La7Cr2BO17
Space group P2_1/c (No. 14), 108 atoms in the conventional cell
Cell: a = 7.034 Å, b = 17.906 Å, c = 13.816 Å, β = 113.59 °
La ×4; neighbours 7 O at 2.31–2.61 Å
La ×4; neighbours 8 O at 2.30–2.87 Å
La ×4; neighbours 8 O at 2.38–3.09 Å
La ×4; neighbours 9 O at 2.36–3.14 Å
La ×4; neighbours 9 O at 2.30–3.26 Å
La ×4; neighbours 8 O at 2.37–3.30 Å
La ×4; neighbours 7 O at 2.33–2.70 Å
Cr ×4; neighbours 4 O at 1.68–1.73 Å
Cr ×4; neighbours 4 O at 1.66–1.72 Å
B ×4; neighbours 3 O at 1.37–1.41 Å
O ×4; neighbours 1 Cr at 1.68 Å, 2 La at 2.55–2.70 Å
O ×4; neighbours 1 B at 1.41 Å, 3 La at 2.46–2.58 Å
O ×4; neighbours 4 La at 2.30–2.47 Å
O ×4; neighbours 4 La at 2.31–2.44 Å
O ×4; neighbours 1 Cr at 1.71 Å, 3 La at 2.48–2.70 Å
O ×4; neighbours 1 Cr at 1.66 Å, 3 La at 2.61–3.14 Å
O ×4; neighbours 4 La at 2.39–2.52 Å
O ×4; neighbours 1 Cr at 1.73 Å, 3 La at 2.52–2.65 Å
O ×4; neighbours 4 La at 2.30–2.49 Å
O ×4; neighbours 1 Cr at 1.72 Å, 3 La at 2.44–2.78 Å
O ×4; neighbours 1 Cr at 1.68 Å, 3 La at 2.56–3.30 Å
O ×4; neighbours 4 La at 2.37–2.46 Å
O ×4; neighbours 1 Cr at 1.69 Å, 3 La at 2.47–3.09 Å
O ×4; neighbours 1 B at 1.37 Å, 3 La at 2.54–2.87 Å
O ×4; neighbours 1 B at 1.38 Å, 3 La at 2.59–2.66 Å
O ×4; neighbours 4 La at 2.33–2.76 Å
O ×4; neighbours 1 Cr at 1.71 Å, 3 La at 2.54–3.26 Å
Volume 398.7 Å³ per formula unit, formation energy -2019 kcal/mol

### Ba2Sr2CoCu3O10
Space group P1 (No. 1), 144 atoms in the conventional cell
Cell: a = 10.989 Å, b = 11.030 Å, c = 17.737 Å, α = 108.04 °, β = 107.82 °, γ = 90.04 °
Ba: neighbours 10 to 11 O at 2.62–3.36 Å
Sr: neighbours 9 to 11 O at 2.48–3.38 Å
Co: neighbours 5 to 6 O at 1.77–2.55 Å
Cu: neighbours 3 to 6 O at 1.77–2.44 Å
O: neighbours 0 to 2 Cu at 1.77–2.44 Å, 0 to 4 Sr at 2.48–3.38 Å, 0 to 4 Ba at 2.62–3.36 Å, 0 to 2 Co at 1.77–2.55 Å
Volume 241.9 Å³ per formula unit, formation energy -734 kcal/mol

### Sr2LuRuO6
Space group P2_1/c (No. 14), 20 atoms in the conventional cell
Cell: a = 5.710 Å, b = 5.719 Å, c = 9.866 Å, β = 125.11 °
Sr ×4; neighbours 12 O at 2.52–3.36 Å
Lu ×2; neighbours 6 O at 2.16 Å
Ru ×2; neighbours 6 O at 1.94 Å
O ×4; neighbours 1 Ru at 1.94 Å, 1 Lu at 2.16 Å, 4 Sr at 2.52–3.21 Å
O ×4; neighbours 1 Ru at 1.95 Å, 1 Lu at 2.17 Å, 4 Sr at 2.54–3.36 Å
O ×4; neighbours 1 Ru at 1.95 Å, 1 Lu at 2.17 Å, 4 Sr at 2.54–3.33 Å
Volume 131.8 Å³ per formula unit, formation energy -629 kcal/mol

---

## Relaxed crystal structures (±3 kJ/mol per atom)

### TbSBr
Space group P2_1/c (No. 14), 12 atoms in the conventional cell
Cell: a = 6.718 Å, b = 6.876 Å, c = 6.746 Å, β = 99.26 °
Tb ×4 at 0.3199 0.0377 0.7085
S ×4 at 0.5586 0.2616 0.5077
Br ×4 at 0.0840 0.3821 0.7897
Volume 76.9 Å³ per formula unit, formation energy -659 kJ/mol

### Mg2MnTaO6
Space group P2_1/m (No. 11), 20 atoms in the conventional cell
Cell: a = 5.142 Å, b = 7.406 Å, c = 5.411 Å, β = 94.24 °
Mg ×2 at 0.4823 0.2500 0.4490
Mg ×2 at 0.0015 0.2500 0.9343
Ta ×2 at 0.5000 0.0000 0.0000
Mn ×2 at 0.0000 0.0000 0.5000
O ×2 at 0.3611 0.7500 0.9439
O ×2 at 0.8720 0.2500 0.5644
O ×4 at 0.6786 0.5646 0.3226
O ×4 at 0.1955 0.4298 0.1676
Volume 102.8 Å³ per formula unit, formation energy -2684 kJ/mol

### ReO5
Space group P-1 (No. 2), 12 atoms in the conventional cell
Cell: a = 5.148 Å, b = 5.304 Å, c = 6.962 Å, α = 67.84 °, β = 74.08 °, γ = 89.97 °
Re ×2 at 0.1258 0.3727 0.2526
O ×2 at 0.6747 0.7992 0.2085
O ×2 at 0.8157 0.4468 0.3951
O ×2 at 0.2647 0.1411 0.4321
O ×2 at 0.9398 0.7736 0.9183
O ×2 at 0.6448 0.3317 0.8930
Volume 84.1 Å³ per formula unit, formation energy -265 kJ/mol